## Relaxed crystal structures (calculated, ±3 kJ/mol per atom)

### Na2PtCl6O6
Space group P1 (No. 1), 15 atoms in the conventional cell
Cell: a = 6.582 Å, b = 6.611 Å, c = 8.757 Å, α = 91.31 °, β = 93.50 °, γ = 119.82 °
Na ×1 at 0.3386 0.6703 0.0518; neighbours 6 Cl at 2.75–2.82 Å
Na ×1 at 0.6615 0.3295 0.9485; neighbours 6 Cl at 2.75–2.82 Å
Pt ×1 at 0.0001 0.9999 0.0001; neighbours 6 Cl at 2.32 Å
Cl ×1 at 0.3294 0.0631 0.1529; neighbours 1 Pt at 2.32 Å, 2 Na at 2.75–2.81 Å
Cl ×1 at 0.6708 0.9368 0.8474; neighbours 1 Pt at 2.32 Å, 2 Na at 2.75–2.81 Å
Cl ×1 at 0.9711 0.2720 0.1554; neighbours 1 Pt at 2.32 Å, 2 Na at 2.77–2.82 Å
Cl ×1 at 0.0291 0.7278 0.8447; neighbours 1 Pt at 2.32 Å, 2 Na at 2.77–2.82 Å
Cl ×1 at 0.2388 0.2936 0.8468; neighbours 1 Pt at 2.32 Å, 2 Na at 2.76–2.81 Å
Cl ×1 at 0.7615 0.7062 0.1534; neighbours 1 Pt at 2.32 Å, 2 Na at 2.76–2.81 Å
O ×1 at 0.9064 0.0009 0.5083; neighbours 1 O at 1.21 Å
O ×1 at 0.0866 0.0002 0.4914; neighbours 1 O at 1.21 Å
O ×1 at 0.7155 0.4206 0.4742; neighbours 1 O at 1.21 Å
O ×1 at 0.2988 0.5780 0.5252; neighbours 1 O at 1.21 Å
O ×1 at 0.3541 0.7145 0.4255; neighbours 1 O at 1.21 Å
O ×1 at 0.6376 0.2866 0.5744; neighbours 1 O at 1.21 Å
Volume 329.3 Å³ per formula unit, formation energy -1128 kJ/mol

### Na2PtCl6O6
Space group P-1 (No. 2), 15 atoms in the conventional cell
Cell: a = 6.866 Å, b = 6.891 Å, c = 7.375 Å, α = 80.53 °, β = 88.19 °, γ = 68.59 °
Na ×2 at 0.6537 0.6542 0.0088; neighbours 2 O at 2.29 Å, 6 Cl at 2.82–3.41 Å
Pt ×1 at 0.0000 0.0000 0.0000; neighbours 6 Cl at 2.31–2.36 Å
Cl ×2 at 0.8038 0.1503 0.2435; neighbours 1 O at 1.58 Å, 1 Pt at 2.36 Å, 2 Na at 3.41 Å
Cl ×2 at 0.0203 0.6721 0.1544; neighbours 1 Pt at 2.31 Å, 2 Na at 2.82–2.93 Å
Cl ×2 at 0.6998 0.0353 0.8416; neighbours 1 Pt at 2.32 Å, 2 Na at 2.83–2.92 Å
O ×2 at 0.6115 0.3567 0.1647; neighbours 1 Cl at 1.58 Å, 2 Na at 2.29 Å
O ×2 at 0.3157 0.2567 0.4713; neighbours 1 O at 1.21 Å
O ×2 at 0.6672 0.6012 0.4625; neighbours 1 O at 1.21 Å
Volume 320.3 Å³ per formula unit, formation energy -917 kJ/mol

### Na21ZnS10Cl3O40
Space group Cc (No. 9), 300 atoms in the conventional cell
Cell: a = 15.786 Å, b = 22.378 Å, c = 13.650 Å, β = 125.22 °
Na: neighbours 5 to 7 O at 2.23–3.00 Å, 0 to 1 Cl at 2.66–2.80 Å
Zn: neighbours 4 O at 1.95–1.98 Å
S: neighbours 4 O at 1.46–1.52 Å
Cl: neighbours 6 Na at 2.66–2.80 Å
O: neighbours 1 S at 1.46–1.52 Å, 1 to 4 Na at 2.23–3.00 Å, 0 to 1 Zn at 1.95–1.98 Å
Volume 984.9 Å³ per formula unit, formation energy -14909 kJ/mol

### Na21ZnS10Cl3O40
Space group P1 (No. 1), 150 atoms in the conventional cell
Cell: a = 13.308 Å, b = 14.031 Å, c = 14.309 Å, α = 110.34 °, β = 106.81 °, γ = 107.51 °
Na: neighbours 3 to 7 O at 2.18–2.98 Å, 0 to 1 Cl at 2.56–3.42 Å
Zn: neighbours 4 to 5 O at 1.94–2.19 Å
S: neighbours 4 O at 1.45–1.51 Å
Cl: neighbours 4 to 6 Na at 2.56–3.42 Å
O: neighbours 1 S at 1.45–1.51 Å, 1 to 5 Na at 2.18–2.98 Å, 0 to 1 Zn at 1.94–2.19 Å
Volume 1072.5 Å³ per formula unit, formation energy -14513 kJ/mol

### Na5Zr2Si6ClO20
Space group C2 (No. 5), 68 atoms in the conventional cell
Cell: a = 10.906 Å, b = 14.517 Å, c = 6.548 Å, β = 114.83 °
Na ×4 at 0.2371 0.8589 0.0464; neighbours 5 O at 2.30–2.65 Å, 1 Cl at 3.38 Å
Na ×4 at 0.2400 0.1420 0.0474; neighbours 5 O at 2.33–2.61 Å, 1 Cl at 3.08 Å
Na ×2 at 0.5000 0.4989 0.5000; neighbours 6 O at 2.32–2.63 Å, 2 Cl at 3.29 Å
Zr ×2 at 0.5000 0.2642 0.5000; neighbours 6 O at 2.06–2.11 Å
Zr ×2 at 0.5000 0.7346 0.5000; neighbours 6 O at 2.07–2.11 Å
Si ×2 at 0.5000 0.1948 0.0000; neighbours 4 O at 1.61–1.63 Å
Si ×2 at 0.5000 0.8039 0.0000; neighbours 4 O at 1.61–1.63 Å
Si ×4 at 0.7130 0.1072 0.4209; neighbours 4 O at 1.60–1.64 Å
Si ×4 at 0.7129 0.8914 0.4211; neighbours 4 O at 1.60–1.64 Å
Cl ×2 at 0.5000 0.5178 0.0000; neighbours 2 O at 1.67 Å, 6 Na at 3.08–3.38 Å
O ×4 at 0.6557 0.1683 0.5659; neighbours 1 Si at 1.60 Å, 1 Zr at 2.10 Å, 1 Na at 2.33 Å
O ×4 at 0.6556 0.8304 0.5660; neighbours 1 Si at 1.60 Å, 1 Zr at 2.09 Å, 1 Na at 2.34 Å
O ×4 at 0.6985 0.9993 0.4698; neighbours 2 Si at 1.62 Å
O ×4 at 0.5557 0.2539 0.8489; neighbours 1 Si at 1.61 Å, 1 Zr at 2.11 Å, 2 Na at 2.40–2.61 Å
O ×4 at 0.5554 0.7446 0.8485; neighbours 1 Si at 1.61 Å, 1 Zr at 2.11 Å, 2 Na at 2.40–2.65 Å
O ×4 at 0.1327 0.8701 0.5302; neighbours 1 Si at 1.61 Å, 1 Zr at 2.06 Å, 1 Na at 2.32 Å
O ×4 at 0.1328 0.1284 0.5317; neighbours 1 Si at 1.61 Å, 1 Zr at 2.07 Å, 1 Na at 2.33 Å
O ×4 at 0.6241 0.1273 0.1524; neighbours 2 Si at 1.63 Å, 1 Na at 2.36 Å
O ×4 at 0.6244 0.8712 0.1525; neighbours 2 Si at 1.63 Å, 1 Na at 2.38 Å
O ×4 at 0.8668 0.9996 0.0591; neighbours 1 Cl at 1.67 Å, 3 Na at 2.30–2.63 Å
Volume 470.4 Å³ per formula unit, formation energy -9252 kJ/mol

### Na3W2Cl4O4
Space group Amm2 (No. 38), 26 atoms in the conventional cell
Cell: a = 5.441 Å, b = 5.447 Å, c = 14.854 Å
Na ×2 at 0.5000 0.5000 0.6355; neighbours 5 Cl at 2.76–2.94 Å, 4 O at 2.78 Å
Na ×2 at 0.5000 0.0000 0.8671; neighbours 4 O at 2.74 Å, 5 Cl at 2.77–3.01 Å
Na ×2 at 0.0000 0.5000 0.8703; neighbours 4 O at 2.73 Å, 5 Cl at 2.78–3.05 Å
W ×2 at 0.5000 0.0000 0.5019; neighbours 4 O at 1.93 Å, 2 Cl at 2.42–2.51 Å
W ×2 at 0.0000 0.5000 0.5010; neighbours 4 O at 1.92 Å, 2 Cl at 2.43–2.48 Å
Cl ×2 at 0.5000 0.5000 0.8333; neighbours 1 W at 2.51 Å, 5 Na at 2.77–2.94 Å
Cl ×2 at 0.0000 0.0000 0.8339; neighbours 1 W at 2.48 Å, 4 Na at 2.77 Å
Cl ×2 at 0.0000 0.5000 0.6649; neighbours 1 W at 2.43 Å, 3 Na at 2.76–3.05 Å
Cl ×2 at 0.5000 0.0000 0.6648; neighbours 1 W at 2.42 Å, 3 Na at 2.76–3.01 Å
O ×8 at 0.2521 0.7522 0.9992; neighbours 2 W at 1.92 Å, 3 Na at 2.73–2.78 Å
Volume 220.1 Å³ per formula unit, formation energy -2361 kJ/mol